Crystal structures of Ba2MgMnMoO6 (calculated, ±7 meV/atom)

A) P1, 152.5 Å³ per formula unit, energy above the lowest 0 meV/atom; a = 5.654 Å, b = 5.815 Å, c = 5.832 Å, α = 68.4 °, β = 61.2 °, γ = 90.0 °
   Ba: 9 O at 2.59–3.13 Å
   Mg: 5 O at 1.98–2.08 Å
   Mn: 5 O at 2.01–2.17 Å
   Mo: 6 O at 1.98–2.10 Å
   O: 1 Mo at 1.98–2.10 Å, 0 to 1 Mg at 1.98–2.08 Å, 0 to 1 Mn at 2.01–2.17 Å, 3 Ba at 2.59–3.13 Å
B) P-1, 161.2 Å³ per formula unit, energy above the lowest 94 meV/atom; a = 5.364 Å, b = 5.672 Å, c = 6.218 Å, α = 116.0 °, β = 106.1 °, γ = 91.1 °
   Ba: 10 O at 2.65–3.54 Å
   Mg: 6 O at 2.00–2.29 Å
   Mn: 4 O at 2.05–2.11 Å
   Mo: 6 O at 1.98–2.13 Å
   O: 1 Mg at 2.00–2.29 Å, 1 Mo at 1.98–2.13 Å, 0 to 1 Mn at 2.05–2.11 Å, 3 to 4 Ba at 2.65–3.54 Å

---

Relaxed crystal structures (±5 kJ/mol per atom)

Ba2MgMo4P8O28
Space group P1 (No. 1), 43 atoms in the conventional cell
Cell: a = 7.580 Å, b = 7.732 Å, c = 9.998 Å, α = 79.26 °, β = 83.32 °, γ = 89.79 °
Ba ×1 at 0.0017 0.5134 0.9836
Ba ×1 at 0.5460 0.9522 0.4668
Mg ×1 at 0.2574 0.3429 0.4171
Mo ×1 at 0.0006 0.0112 0.5013
Mo ×1 at 0.0027 0.9836 0.0017
Mo ×1 at 0.4820 0.5813 0.2175
Mo ×1 at 0.5415 0.4472 0.7598
P ×1 at 0.8418 0.7244 0.2968
P ×1 at 0.2794 0.1900 0.1965
P ×1 at 0.1586 0.2832 0.7186
P ×1 at 0.7307 0.8162 0.7911
P ×1 at 0.7215 0.3654 0.4481
P ×1 at 0.6498 0.2278 0.0577
P ×1 at 0.2359 0.6363 0.5797
P ×1 at 0.3737 0.7592 0.9256
O ×1 at 0.9658 0.7541 0.1630
O ×1 at 0.2426 0.1048 0.3499
O ×1 at 0.0353 0.2129 0.8462
O ×1 at 0.7786 0.9283 0.6523
O ×1 at 0.6478 0.7618 0.2768
O ×1 at 0.2706 0.3890 0.1993
O ×1 at 0.3547 0.2626 0.7279
O ×1 at 0.7393 0.6183 0.7943
O ×1 at 0.8863 0.8181 0.4065
O ×1 at 0.1616 0.1383 0.1011
O ×1 at 0.1158 0.2242 0.5886
O ×1 at 0.8307 0.8510 0.9056
O ×1 at 0.8479 0.5146 0.3496
O ×1 at 0.4781 0.1379 0.1601
O ×1 at 0.4170 0.7791 0.0645
O ×1 at 0.2110 0.5767 0.4484
O ×1 at 0.6118 0.2426 0.9117
O ×1 at 0.7144 0.3876 0.5941
O ×1 at 0.3710 0.5679 0.9038
O ×1 at 0.4308 0.6285 0.6078
O ×1 at 0.6848 0.4031 0.0957
O ×1 at 0.1249 0.4945 0.7005
O ×1 at 0.1966 0.8414 0.8971
O ×1 at 0.1740 0.8184 0.5886
O ×1 at 0.7936 0.0995 0.0977
O ×1 at 0.8083 0.1975 0.4200
O ×1 at 0.5234 0.8635 0.8157
O ×1 at 0.5353 0.3744 0.3965
Volume 571.7 Å³ per formula unit, formation energy -9898 kJ/mol

Ba2PrF7
Space group I4mm (No. 107), 20 atoms in the conventional cell
Cell: a = 4.188 Å, c = 18.682 Å
Ba ×2 at 0.0000 0.0000 0.0002
Ba ×2 at 0.0000 0.0000 0.3330
Pr ×2 at 0.5000 0.5000 0.1593
F ×4 at 0.0000 0.5000 0.2399
F ×4 at 0.5000 0.0000 0.4104
F ×2 at 0.5000 0.5000 0.0275
F ×4 at 0.0000 0.5000 0.1060
Volume 163.8 Å³ per formula unit, formation energy -4079 kJ/mol

Rb2Pu2O5
Space group P4/mmm (No. 123), 9 atoms in the conventional cell
Cell: a = 4.294 Å, c = 8.996 Å
Rb ×1 at 0.0000 0.0000 0.0000
Rb ×1 at 0.0000 0.0000 0.5000
Pu ×2 at 0.5000 0.5000 0.2625
O ×4 at 0.5000 0.0000 0.2261
O ×1 at 0.5000 0.5000 0.5000
Volume 165.9 Å³ per formula unit, formation energy -2422 kJ/mol

MgCuLaO3
Space group Cm (No. 8), 12 atoms in the conventional cell
Cell: a = 11.655 Å, b = 3.985 Å, c = 3.341 Å, β = 104.70 °
La ×2 at 0.1680 0.0000 0.9793
Mg ×2 at 0.9697 0.5000 0.3218
Cu ×2 at 0.3543 0.5000 0.6954
O ×2 at 0.1507 0.5000 0.3508
O ×2 at 0.0014 0.0000 0.4130
O ×2 at 0.3558 0.0000 0.7396
Volume 75.1 Å³ per formula unit, formation energy -1444 kJ/mol

Mg3Sb2
Space group P-3m1 (No. 164), 5 atoms in the conventional cell
Cell: a = 4.540 Å, c = 7.185 Å
Mg ×1 at 0.0000 0.0000 0.5000
Mg ×2 at 0.3333 0.6667 0.8667
Sb ×2 at 0.3333 0.6667 0.2729
Volume 128.3 Å³ per formula unit, formation energy -243 kJ/mol

CaPdAs
Space group Pnma (No. 62), 48 atoms in the conventional cell
Cell: a = 7.118 Å, b = 8.622 Å, c = 16.535 Å
Ca ×8 at 0.7639 0.5098 0.1891
Ca ×8 at 0.2488 0.5221 0.0600
As ×4 at 0.5624 0.2500 0.2867
As ×4 at 0.5792 0.2500 0.5692
As ×4 at 0.6446 0.2500 0.0690
As ×4 at 0.0533 0.2500 0.6757
Pd ×4 at 0.3818 0.2500 0.1630
Pd ×4 at 0.9883 0.2500 0.0726
Pd ×4 at 0.3964 0.2500 0.6925
Pd ×4 at 0.9090 0.2500 0.5360
Volume 63.4 Å³ per formula unit, formation energy -286 kJ/mol